Relaxed crystal structures (computed, ±5 kJ/mol per atom)

Cs2MgMnV2Cl2O6
Space group P1 (No. 1), 14 atoms in the conventional cell
Cell: a = 5.455 Å, b = 6.476 Å, c = 8.383 Å, α = 76.31 °, β = 89.25 °, γ = 88.65 °
Cs ×1 at 0.8519 0.4461 0.7628; neighbours 6 O at 2.92–3.96 Å, 3 Cl at 3.39–3.41 Å
Cs ×1 at 0.8756 0.5439 0.2142; neighbours 6 O at 2.93–4.06 Å, 4 Cl at 3.31–3.71 Å
Mg ×1 at 0.8715 0.0042 0.4296; neighbours 3 O at 1.91–1.95 Å, 1 Cl at 2.55 Å
Mn ×1 at 0.3481 0.9634 0.0077; neighbours 2 O at 1.97–1.98 Å, 2 Cl at 2.41–2.56 Å
V ×1 at 0.3785 0.7492 0.4369; neighbours 4 O at 1.72–1.94 Å
V ×1 at 0.3585 0.1998 0.5789; neighbours 4 O at 1.73–1.91 Å
Cl ×1 at 0.9406 0.0767 0.1201; neighbours 1 Mg at 2.55 Å, 1 Mn at 2.56 Å, 3 Cs at 3.31–3.39 Å
Cl ×1 at 0.3444 0.6257 0.9335; neighbours 1 Mn at 2.41 Å, 4 Cs at 3.41–3.71 Å
O ×1 at 0.0704 0.7508 0.4870; neighbours 1 V at 1.73 Å, 1 Mg at 1.91 Å, 2 Cs at 2.92–3.12 Å
O ×1 at 0.5337 0.9758 0.5102; neighbours 2 V at 1.91–1.94 Å, 1 Mg at 1.95 Å, 1 Cs at 3.96 Å
O ×1 at 0.3915 0.1548 0.7896; neighbours 1 V at 1.73 Å, 1 Mn at 1.97 Å, 2 Cs at 3.15–3.44 Å
O ×1 at 0.4855 0.4684 0.4959; neighbours 2 V at 1.85 Å, 3 Cs at 3.00–4.06 Å
O ×1 at 0.0654 0.2093 0.5001; neighbours 1 V at 1.73 Å, 1 Mg at 1.92 Å, 2 Cs at 3.00–3.16 Å
O ×1 at 0.4610 0.8318 0.2336; neighbours 1 V at 1.72 Å, 1 Mn at 1.98 Å, 2 Cs at 2.93–3.76 Å
Volume 287.6 Å³ per formula unit, formation energy -3073 kJ/mol

Y2IrHg
Space group P4/mmm (No. 123), 4 atoms in the conventional cell
Cell: a = 4.999 Å, c = 3.505 Å
Y ×2 at 0.0000 0.5000 0.5000; neighbours 4 Ir at 3.05 Å, 4 Hg at 3.05 Å, 6 Y at 3.51–3.53 Å
Hg ×1 at 0.0000 0.0000 0.0000; neighbours 8 Y at 3.05 Å
Ir ×1 at 0.5000 0.5000 0.0000; neighbours 8 Y at 3.05 Å, 2 Ir at 3.51 Å
Volume 87.6 Å³ per formula unit, formation energy -255 kJ/mol
Same arrangement of atoms: Y2CoCu, Ca2PdAg, Sc2CdGa

In3Cl
Space group P6_3/mmc (No. 194), 8 atoms in the conventional cell
Cell: a = 6.501 Å, c = 5.842 Å
In ×6 at 0.3348 0.1674 0.7500; neighbours 2 Cl at 3.25 Å
Cl ×2 at 0.6667 0.3333 0.2500; neighbours 6 In at 3.25 Å
Volume 106.9 Å³ per formula unit, formation energy -86 kJ/mol

Zr6PtTe2
Space group P-62m (No. 189), 9 atoms in the conventional cell
Cell: a = 7.740 Å, c = 3.711 Å
Zr ×3 at 0.2504 0.0000 0.0000; neighbours 2 Pt at 2.68 Å, 2 Te at 2.95 Å, 10 Zr at 3.24–3.71 Å
Zr ×3 at 0.5931 0.0000 0.5000; neighbours 4 Te at 2.99 Å, 1 Pt at 3.15 Å, 12 Zr at 3.24–4.07 Å
Te ×2 at 0.3333 0.6667 0.0000; neighbours 9 Zr at 2.95–2.99 Å
Pt ×1 at 0.0000 0.0000 0.5000; neighbours 9 Zr at 2.68–3.15 Å
Volume 192.5 Å³ per formula unit, formation energy -712 kJ/mol
Same arrangement of atoms: Y6FeSb2, Hf6FeSb2, Ho6MnBi2, Lu6FeSb2

PbB4O7
Space group Pmn2_1 (No. 31), 24 atoms in the conventional cell
Cell: a = 10.801 Å, b = 4.432 Å, c = 4.222 Å
B ×4 at 0.2514 0.1767 0.9974; neighbours 4 O at 1.41–1.54 Å
B ×4 at 0.1221 0.6744 0.0236; neighbours 4 O at 1.44–1.55 Å
Pb ×2 at 0.0000 0.1970 0.5336; neighbours 10 O at 2.45–3.00 Å
O ×4 at 0.3565 0.6405 0.4482; neighbours 2 B at 1.43–1.45 Å, 2 Pb at 2.45–3.00 Å
O ×4 at 0.1362 0.7290 0.3573; neighbours 2 B at 1.41–1.44 Å, 2 Pb at 2.65–2.88 Å
O ×4 at 0.7797 0.8705 0.8525; neighbours 3 B at 1.53–1.55 Å
O ×2 at 0.0000 0.7673 0.9145; neighbours 2 B at 1.46 Å, 2 Pb at 2.49–3.00 Å
Volume 101.1 Å³ per formula unit, formation energy -2918 kJ/mol

H2O
Space group P-1 (No. 2), 36 atoms in the conventional cell
Cell: a = 5.899 Å, b = 6.244 Å, c = 9.120 Å, α = 84.71 °, β = 89.70 °, γ = 63.67 °
H ×2 at 0.5857 0.7436 0.0758; neighbours 1 O at 0.97 Å
H ×2 at 0.9160 0.3905 0.3385
H ×2 at 0.4084 0.6254 0.1255; neighbours 1 O at 0.97 Å
H ×2 at 0.3678 0.8433 0.3065; neighbours 1 O at 0.97 Å
H ×2 at 0.2007 0.6014 0.6977
H ×2 at 0.1303 0.3267 0.0775; neighbours 1 O at 0.97 Å
H ×2 at 0.5483 0.1996 0.2376; neighbours 1 O at 0.99 Å
H ×2 at 0.0596 0.0758 0.6555; neighbours 1 O at 0.97 Å
H ×2 at 0.8015 0.9247 0.9669; neighbours 1 O at 0.98 Å
H ×2 at 0.6892 0.4641 0.6122; neighbours 1 O at 0.99 Å
H ×2 at 0.5929 0.1941 0.5232; neighbours 1 O at 0.97 Å
H ×2 at 0.1364 0.1684 0.7884; neighbours 1 O at 0.97 Å
O ×2 at 0.3878 0.3494 0.2242; neighbours 1 H at 0.99 Å, 1 O at 1.45 Å
O ×2 at 0.2919 0.8188 0.3972; neighbours 2 H at 0.97 Å
O ×2 at 0.2050 0.0640 0.7111; neighbours 2 H at 0.97 Å
O ×2 at 0.5853 0.2222 0.8956; neighbours 2 H at 0.97 Å
O ×2 at 0.8721 0.7564 0.0065; neighbours 2 H at 0.97 Å
O ×2 at 0.3205 0.3764 0.3773; neighbours 1 H at 0.99 Å, 1 O at 1.45 Å
Volume 25.0 Å³ per formula unit, formation energy -247 kJ/mol


Relaxed crystal structures (±1.2 kcal/mol per atom)

Li2VO3F
Space group Cc (No. 9), 56 atoms in the conventional cell
Cell: a = 7.754 Å, b = 8.179 Å, c = 9.167 Å, β = 114.15 °
Li ×4 at 0.9314 0.3790 0.3644; neighbours 2 F at 1.89–2.04 Å, 4 O at 1.99–2.23 Å
Li ×4 at 0.1866 0.3855 0.8609; neighbours 1 F at 1.93 Å, 5 O at 1.94–2.38 Å
Li ×4 at 0.6748 0.6286 0.3533; neighbours 4 O at 1.97–2.08 Å, 1 F at 2.05 Å
Li ×4 at 0.0495 0.3933 0.1255; neighbours 2 F at 1.94–1.95 Å, 4 O at 1.99–2.24 Å
V ×4 at 0.0348 0.1566 0.6138; neighbours 5 O at 1.66–2.29 Å, 1 F at 2.05 Å
V ×4 at 0.9745 0.1438 0.9064; neighbours 5 O at 1.67–2.19 Å, 1 F at 2.07 Å
O ×4 at 0.9534 0.8872 0.9053; neighbours 2 V at 1.79–2.10 Å, 3 Li at 1.94–2.20 Å
O ×4 at 0.0545 0.3585 0.6177; neighbours 1 V at 1.66 Å, 3 Li at 2.03–2.13 Å
O ×4 at 0.6696 0.3769 0.3522; neighbours 2 V at 1.78–2.02 Å, 3 Li at 1.99–2.15 Å
O ×4 at 0.9456 0.3495 0.8914; neighbours 1 V at 1.70 Å, 4 Li at 1.99–2.23 Å
O ×4 at 0.3373 0.3794 0.1454; neighbours 2 V at 1.70–2.19 Å, 2 Li at 2.17–2.38 Å
O ×4 at 0.0629 0.8790 0.6048; neighbours 2 V at 1.67–2.29 Å, 2 Li at 2.08–2.24 Å
F ×4 at 0.1905 0.6213 0.8572; neighbours 4 Li at 1.93–2.05 Å, 1 V at 2.07 Å
F ×4 at 0.8072 0.6243 0.6387; neighbours 2 Li at 1.89–1.94 Å, 1 V at 2.05 Å
Volume 66.3 Å³ per formula unit, formation energy -415 kcal/mol

BaIr2O6
Space group R3 (No. 146), 81 atoms in the conventional cell
Cell: a = 13.251 Å, c = 8.082 Å
Ba ×9 at 0.2130 0.4231 0.7839; neighbours 9 O at 2.59–2.97 Å
Ir ×9 at 0.4510 0.3943 0.8960; neighbours 6 O at 1.90–2.00 Å
Ir ×9 at 0.3885 0.1173 0.7727; neighbours 6 O at 1.91–1.98 Å
O ×9 at 0.5436 0.4547 0.0973; neighbours 2 Ir at 1.95 Å, 1 Ba at 2.86 Å
O ×9 at 0.4192 0.5331 0.2537; neighbours 2 Ir at 1.91–1.93 Å, 1 Ba at 2.84 Å
O ×9 at 0.3058 0.3342 0.0187; neighbours 2 Ir at 1.95–1.99 Å, 2 Ba at 2.61–2.82 Å
O ×9 at 0.5377 0.1254 0.7642; neighbours 2 Ir at 1.90–1.93 Å, 1 Ba at 2.59 Å
O ×9 at 0.1213 0.2399 0.2379; neighbours 2 Ir at 1.98–2.00 Å, 2 Ba at 2.91–2.97 Å
O ×9 at 0.3228 0.0058 0.9571; neighbours 2 Ir at 1.95–1.97 Å, 2 Ba at 2.61–2.88 Å
Volume 136.6 Å³ per formula unit, formation energy -265 kcal/mol

Ba2Ce2O5
Space group Pbam (No. 55), 18 atoms in the conventional cell
Cell: a = 6.152 Å, b = 12.803 Å, c = 4.444 Å
Ba ×4 at 0.2405 0.8987 0.0000; neighbours 7 O at 2.59–3.45 Å
Ce ×4 at 0.2449 0.6411 0.5000; neighbours 5 O at 2.25–2.39 Å
O ×2 at 0.0000 0.0000 0.5000; neighbours 2 Ce at 2.39 Å, 4 Ba at 2.97 Å
O ×4 at 0.1177 0.3043 0.5000; neighbours 2 Ce at 2.25–2.34 Å, 2 Ba at 2.68 Å
O ×4 at 0.1797 0.5974 0.0000; neighbours 2 Ce at 2.33 Å, 3 Ba at 2.59–3.45 Å
Volume 175.0 Å³ per formula unit, formation energy -686 kcal/mol

Na3FeN2
Space group Ia-3 (No. 206), 96 atoms in the conventional cell
Cell: a = 10.725 Å
Na ×48 at 0.3834 0.4087 0.8498; neighbours 4 N at 2.32–2.71 Å
Fe ×16 at 0.6422 0.3578 0.8578; neighbours 4 N at 2.00–2.10 Å
N ×8 at 0.7500 0.2500 0.7500; neighbours 2 Fe at 2.00 Å, 6 Na at 2.47 Å
N ×24 at 0.7500 0.4387 0.0000; neighbours 2 Fe at 2.10 Å, 6 Na at 2.32–2.71 Å
Volume 77.1 Å³ per formula unit, formation energy 20 kcal/mol

BaCaGe
Space group Pnma (No. 62), 12 atoms in the conventional cell
Cell: a = 8.527 Å, b = 5.055 Å, c = 9.176 Å
Ba ×4 at 0.0253 0.7500 0.1767; neighbours 5 Ge at 3.39–3.68 Å, 6 Ca at 3.70–3.99 Å, 6 Ba at 4.13–5.05 Å
Ca ×4 at 0.8575 0.2500 0.4263; neighbours 4 Ge at 3.10–3.14 Å, 6 Ba at 3.70–3.99 Å, 2 Ca at 3.76 Å
Ge ×4 at 0.2788 0.7500 0.8921; neighbours 4 Ca at 3.10–3.14 Å, 5 Ba at 3.39–3.68 Å
Volume 98.9 Å³ per formula unit, formation energy -46 kcal/mol

DyScGe
Space group Amm2 (No. 38), 36 atoms in the conventional cell
Cell: a = 6.186 Å, b = 14.496 Å, c = 9.107 Å
Dy ×4 at 0.5000 0.8591 0.1624; neighbours 5 Ge at 2.85–3.24 Å, 6 Sc at 3.06–3.63 Å, 6 Dy at 3.79–4.74 Å
Dy ×2 at 0.5000 0.0000 0.6931; neighbours 6 Sc at 2.81–3.26 Å, 5 Ge at 2.84–3.23 Å, 6 Dy at 3.96–4.74 Å
Dy ×4 at 0.0000 0.1294 0.8699; neighbours 5 Ge at 2.82–3.20 Å, 6 Sc at 3.18–3.73 Å, 6 Dy at 3.75–4.09 Å
Dy ×2 at 0.0000 0.0000 0.2483; neighbours 7 Ge at 2.97–3.32 Å, 4 Sc at 3.58 Å, 6 Dy at 3.79–3.92 Å
Sc ×8 at 0.2504 0.8433 0.4997; neighbours 4 Ge at 2.87–3.20 Å, 4 Sc at 3.09–3.39 Å, 6 Dy at 3.26–3.73 Å
Sc ×4 at 0.5000 0.6735 0.3302; neighbours 5 Dy at 2.81–3.18 Å, 2 Ge at 3.12 Å, 4 Sc at 3.29–3.39 Å
Ge ×4 at 0.2982 0.0000 0.9805; neighbours 1 Ge at 2.50 Å, 6 Dy at 2.82–3.06 Å, 2 Sc at 3.12 Å
Ge ×2 at 0.5000 0.0000 0.3808; neighbours 5 Dy at 2.84–3.32 Å, 4 Sc at 2.95 Å
Ge ×4 at 0.0000 0.2970 0.7009; neighbours 5 Dy at 2.88–3.24 Å, 4 Sc at 3.14–3.20 Å
Ge ×2 at 0.0000 0.0000 0.5913; neighbours 4 Sc at 2.87 Å, 5 Dy at 3.12–3.23 Å
Volume 68.1 Å³ per formula unit, formation energy -41 kcal/mol

CsMg30TiO32
Space group P4/mmm (No. 123), 64 atoms in the conventional cell
Cell: a = 8.542 Å, c = 8.532 Å
Cs ×1 at 0.0000 0.0000 0.5000; neighbours 14 O at 2.43–3.69 Å
Mg ×2 at 0.5000 0.0000 0.0000; neighbours 6 O at 2.06–2.15 Å
Mg ×2 at 0.5000 0.0000 0.5000; neighbours 6 O at 1.83–2.20 Å
Mg ×1 at 0.5000 0.5000 0.0000; neighbours 6 O at 2.11 Å
Mg ×1 at 0.5000 0.5000 0.5000; neighbours 6 O at 2.08–2.16 Å
Mg ×8 at 0.2599 0.0000 0.2495; neighbours 6 O at 2.05–2.24 Å
Mg ×8 at 0.2512 0.5000 0.2502; neighbours 6 O at 2.13–2.15 Å
Mg ×4 at 0.2516 0.2516 0.0000; neighbours 6 O at 2.12–2.15 Å
Mg ×4 at 0.2553 0.2553 0.5000; neighbours 6 O at 2.09–2.20 Å
Ti ×1 at 0.0000 0.0000 0.0000; neighbours 6 O at 1.84–2.16 Å
O ×4 at 0.0000 0.2533 0.0000; neighbours 5 Mg at 2.11–2.15 Å, 1 Ti at 2.16 Å
O ×4 at 0.0000 0.2852 0.5000; neighbours 5 Mg at 1.83–2.20 Å, 1 Cs at 2.44 Å
O ×4 at 0.5000 0.2513 0.0000; neighbours 6 Mg at 2.12–2.15 Å
O ×4 at 0.5000 0.2570 0.5000; neighbours 6 Mg at 2.08–2.20 Å
O ×8 at 0.2490 0.2490 0.2500; neighbours 6 Mg at 2.13–2.14 Å, 1 Cs at 3.69 Å
O ×2 at 0.0000 0.0000 0.2155; neighbours 1 Ti at 1.84 Å, 4 Mg at 2.24 Å, 1 Cs at 2.43 Å
O ×4 at 0.5000 0.0000 0.2418; neighbours 6 Mg at 2.05–2.20 Å
O ×2 at 0.5000 0.5000 0.2473; neighbours 6 Mg at 2.11–2.16 Å
Volume 622.6 Å³ per formula unit, formation energy -4369 kcal/mol

Fe2TiSe4
Space group Cm (No. 8), 14 atoms in the conventional cell
Cell: a = 7.828 Å, b = 10.019 Å, c = 4.955 Å, β = 128.54 °
Ti ×2 at 0.5189 0.5000 0.6464; neighbours 5 Se at 2.35–2.63 Å
Fe ×4 at 0.2255 0.2540 0.3756; neighbours 5 Se at 2.47–2.60 Å
Se ×2 at 0.6383 0.5000 0.2730; neighbours 2 Ti at 2.54–2.63 Å, 2 Fe at 2.60 Å
Se ×4 at 0.1283 0.2421 0.7771; neighbours 3 Fe at 2.47–2.56 Å, 1 Ti at 2.52 Å
Se ×2 at 0.1346 0.5000 0.2752; neighbours 1 Ti at 2.35 Å, 2 Fe at 2.53 Å
Volume 152.0 Å³ per formula unit, formation energy -92 kcal/mol